## Reactions of SeO2 with oxides of group 14 (computed, machine-learned potential, ±30 kJ/mol)

| element | reaction | reaction energy per formula unit formed (kJ/mol) |
| --- | --- | --- |
| Ge | GeO2 + 2 SeO2 = GeSe2O6 | -42 |
| Sn | SnO2 + 2 SeO2 = SnSe2O6 | -43 |
| Pb | PbO2 + 2 SeO2 = PbSe2O6 | -34 |


## Reactions of P2O5 with oxides of group 4 (±0.2 eV)

element  reaction                 reaction energy per formula unit formed (eV)
Ti       2 TiO2 + P2O5 → Ti2P2O9  -1.07
Zr       2 ZrO2 + P2O5 → Zr2P2O9  -2.78
Hf       2 HfO2 + P2O5 → Hf2P2O9  -2.83


## Reactions of SeCl4 with chlorides of the 5d metals (±0.5 eV)

element  reaction                     energy per formula unit of product (eV)
Hf       HfCl4 + 2 SeCl4 → HfSe2Cl12  -0.29
Re       ReCl4 + 2 SeCl4 → ReSe2Cl12  -0.45
Os       OsCl4 + 2 SeCl4 → OsSe2Cl12  -0.26